# Relaxed crystal structures (computed, ±1.2 kcal/mol per atom)

### Lu9B5S21
Space group R3 (No. 146), 210 atoms in the conventional cell
Cell: a = 16.016 Å, c = 17.421 Å
Lu ×9 at 0.7963 0.8143 0.7394; neighbours 8 S at 2.59–3.58 Å
Lu ×9 at 0.8057 0.8378 0.3892; neighbours 8 S at 2.58–3.43 Å
Lu ×9 at 0.4588 0.1518 0.3872; neighbours 8 S at 2.62–3.26 Å
Lu ×9 at 0.5231 0.8344 0.5559; neighbours 8 S at 2.58–3.41 Å
Lu ×9 at 0.2077 0.1820 0.5535; neighbours 8 S at 2.64–3.26 Å
Lu ×9 at 0.2095 0.1784 0.2387; neighbours 7 S at 2.59–2.83 Å
B ×9 at 0.9995 0.6579 0.4201; neighbours 4 S at 1.93–1.96 Å
B ×9 at 0.3285 0.0060 0.5870; neighbours 4 S at 1.93 Å
B ×3 at 0.0000 0.0000 0.0225; neighbours 3 S at 1.82 Å
B ×3 at 0.0000 0.0000 0.6994; neighbours 3 S at 1.82 Å
B ×3 at 0.0000 0.0000 0.1984; neighbours 3 S at 1.82 Å
B ×3 at 0.0000 0.0000 0.5232; neighbours 3 S at 1.82 Å
S ×9 at 0.0120 0.6743 0.6418; neighbours 1 B at 1.95 Å, 3 Lu at 2.71–2.79 Å
S ×9 at 0.3257 0.0065 0.4754; neighbours 1 B at 1.95 Å, 3 Lu at 2.70–2.81 Å
S ×9 at 0.9784 0.8575 0.3760; neighbours 4 Lu at 2.58–3.26 Å
S ×9 at 0.6523 0.2137 0.3664; neighbours 1 B at 1.82 Å, 3 Lu at 2.72–2.77 Å
S ×9 at 0.9899 0.8817 0.7030; neighbours 1 B at 1.82 Å, 4 Lu at 2.79–3.41 Å
S ×9 at 0.3483 0.8062 0.5430; neighbours 4 Lu at 2.58–3.26 Å
S ×9 at 0.0147 0.1199 0.5335; neighbours 1 B at 1.82 Å, 3 Lu at 2.73–2.76 Å
S ×9 at 0.0158 0.1206 0.2024; neighbours 1 B at 1.82 Å, 4 Lu at 2.77–3.43 Å
S ×9 at 0.1052 0.7783 0.4617; neighbours 1 B at 1.96 Å, 4 Lu at 2.66–3.58 Å
S ×9 at 0.7595 0.1195 0.4644; neighbours 1 B at 1.94 Å, 3 Lu at 2.64–2.93 Å
S ×9 at 0.4445 0.4584 0.4648; neighbours 1 B at 1.93 Å, 3 Lu at 2.70–2.85 Å
S ×9 at 0.2261 0.8890 0.6318; neighbours 1 B at 1.93 Å, 3 Lu at 2.67–3.14 Å
S ×9 at 0.8890 0.2055 0.6304; neighbours 1 B at 1.94 Å, 3 Lu at 2.71–2.85 Å
S ×9 at 0.9086 0.2179 0.2960; neighbours 1 B at 1.94 Å, 3 Lu at 2.62–2.78 Å
Volume 645.0 Å³ per formula unit, formation energy -1345 kcal/mol

### MgB3
Space group I4/mmm (No. 139), 16 atoms in the conventional cell
Cell: a = 4.074 Å, c = 10.419 Å
Mg ×4 at 0.0000 0.0000 0.3433; neighbours 9 B at 2.28–2.74 Å, 5 Mg at 3.27–3.48 Å
B ×8 at 0.5000 0.7958 0.5000; neighbours 5 B at 1.66–1.77 Å, 4 Mg at 2.74 Å
B ×4 at 0.5000 0.5000 0.3751; neighbours 4 B at 1.77 Å, 1 Mg at 2.28 Å
Volume 43.2 Å³ per formula unit, formation energy 0 kcal/mol

### Mg14MnB
Space group P1 (No. 1), 16 atoms in the conventional cell
Cell: a = 5.955 Å, b = 6.516 Å, c = 9.068 Å, α = 86.34 °, β = 86.12 °, γ = 74.91 °
Mg ×1 at 0.1465 0.5338 0.3395; neighbours 12 Mg at 3.04–3.39 Å
Mg ×1 at 0.1441 0.0531 0.3510; neighbours 11 Mg at 2.98–3.40 Å
Mg ×1 at 0.6622 0.6010 0.8467; neighbours 1 B at 2.49 Å, 2 Mn at 2.79–3.28 Å, 8 Mg at 2.93–3.45 Å
Mg ×1 at 0.5758 0.6790 0.4194; neighbours 11 Mg at 3.06–3.52 Å
Mg ×1 at 0.8174 0.0868 0.8659; neighbours 1 B at 2.48 Å, 8 Mg at 2.88–3.52 Å, 1 Mn at 2.95 Å
Mg ×1 at 0.5955 0.1758 0.4005; neighbours 10 Mg at 3.06–3.27 Å
Mg ×1 at 0.3068 0.9867 0.7472; neighbours 1 B at 2.61 Å, 8 Mg at 2.96–3.52 Å, 1 Mn at 3.03 Å
Mg ×1 at 0.3585 0.7863 0.0979; neighbours 1 Mn at 2.78 Å, 10 Mg at 2.93–3.42 Å
Mg ×1 at 0.3607 0.4281 0.6673; neighbours 1 B at 2.48 Å, 1 Mn at 2.76 Å, 9 Mg at 2.97–3.50 Å
Mg ×1 at 0.3676 0.2727 0.0437; neighbours 1 B at 2.60 Å, 1 Mn at 2.82 Å, 11 Mg at 3.01–3.50 Å
Mg ×1 at 0.9227 0.8194 0.6017; neighbours 10 Mg at 2.99–3.33 Å, 1 Mn at 3.02 Å
Mg ×1 at 0.8201 0.8755 0.1544; neighbours 10 Mg at 2.88–3.37 Å, 1 Mn at 3.00 Å
Mg ×1 at 0.9119 0.3330 0.5998; neighbours 1 B at 2.46 Å, 11 Mg at 2.92–3.33 Å
Mg ×1 at 0.8517 0.3768 0.1194; neighbours 1 B at 2.68 Å, 11 Mg at 2.93–3.52 Å, 1 Mn at 3.12 Å
Mn ×1 at 0.1025 0.6443 0.8999; neighbours 1 B at 2.11 Å, 10 Mg at 2.76–3.28 Å
B ×1 at 0.0560 0.3478 0.8458; neighbours 1 Mn at 2.11 Å, 7 Mg at 2.46–2.68 Å
Volume 338.6 Å³ per formula unit, formation energy 46 kcal/mol

### Mg6MnB
Space group Pm (No. 6), 8 atoms in the conventional cell
Cell: a = 7.105 Å, b = 3.207 Å, c = 7.240 Å, β = 113.78 °
Mg ×1 at 0.9053 0.5000 0.2324; neighbours 2 B at 2.54 Å, 1 Mn at 2.89 Å, 10 Mg at 2.95–3.27 Å
Mg ×1 at 0.7429 0.5000 0.5479; neighbours 2 B at 2.54 Å, 10 Mg at 2.95–3.29 Å, 1 Mn at 2.95 Å
Mg ×1 at 0.2286 0.5000 0.6731; neighbours 1 Mn at 2.96 Å, 10 Mg at 2.98–3.21 Å
Mg ×1 at 0.3393 0.0000 0.3709; neighbours 1 B at 2.59 Å, 2 Mn at 2.84 Å, 10 Mg at 2.96–3.37 Å
Mg ×1 at 0.0709 0.0000 0.9343; neighbours 10 Mg at 2.96–3.27 Å, 2 Mn at 3.03 Å
Mg ×1 at 0.6115 0.0000 0.8745; neighbours 1 B at 2.66 Å, 2 Mn at 2.86 Å, 10 Mg at 2.98–3.37 Å
Mn ×1 at 0.4650 0.5000 0.1165; neighbours 2 B at 2.01 Å, 9 Mg at 2.84–3.03 Å, 2 Mn at 3.21 Å
B ×1 at 0.6365 0.0000 0.2505; neighbours 2 Mn at 2.01 Å, 6 Mg at 2.54–2.66 Å
Volume 150.9 Å³ per formula unit, formation energy 24 kcal/mol

### Mg14MnB
Space group P-6m2 (No. 187), 16 atoms in the conventional cell
Cell: a = 6.226 Å, c = 9.840 Å
Mg ×3 at 0.6711 0.8356 0.0000; neighbours 10 Mg at 3.04–3.15 Å, 2 Mn at 3.11 Å
Mg ×3 at 0.6608 0.8304 0.5000; neighbours 10 Mg at 3.00–3.17 Å
Mg ×6 at 0.8261 0.1739 0.2604; neighbours 10 Mg at 2.98–3.25 Å, 1 Mn at 3.09 Å
Mg ×2 at 0.3333 0.6667 0.2473; neighbours 12 Mg at 3.04–3.12 Å
Mn ×1 at 0.6667 0.3333 0.0000; neighbours 12 Mg at 3.09–3.11 Å
B ×1 at 0.6667 0.3333 0.5000
Volume 330.3 Å³ per formula unit, formation energy 73 kcal/mol

### Mg6MnB
Space group Pm (No. 6), 16 atoms in the conventional cell
Cell: a = 6.903 Å, b = 4.474 Å, c = 10.042 Å, β = 90.91 °
Mg ×1 at 0.3873 0.5000 0.6331; neighbours 2 B at 2.33–2.81 Å, 2 Mn at 2.90–3.15 Å, 10 Mg at 3.03–3.50 Å
Mg ×1 at 0.8239 0.5000 0.5477; neighbours 1 B at 2.39 Å, 8 Mg at 2.94–3.15 Å, 2 Mn at 2.95–3.57 Å
Mg ×1 at 0.9143 0.0000 0.0192; neighbours 10 Mg at 2.98–3.33 Å, 2 Mn at 3.14 Å
Mg ×1 at 0.2993 0.0000 0.8579; neighbours 2 B at 2.24 Å, 2 Mn at 3.00 Å, 10 Mg at 3.13–3.43 Å
Mg ×1 at 0.1030 0.0000 0.5707; neighbours 2 B at 2.69 Å, 8 Mg at 2.81–3.43 Å, 2 Mn at 3.36 Å
Mg ×1 at 0.7442 0.0000 0.7449; neighbours 10 Mg at 2.98–3.50 Å, 2 Mn at 2.99 Å
Mg ×1 at 0.6254 0.5000 0.9400; neighbours 1 B at 2.32 Å, 1 Mn at 3.01 Å, 11 Mg at 3.09–3.47 Å
Mg ×1 at 0.2184 0.5000 0.0808; neighbours 1 B at 2.33 Å, 2 Mn at 2.89–3.01 Å, 10 Mg at 3.12–3.29 Å
Mg ×1 at 0.1337 0.0000 0.2916; neighbours 2 B at 2.60 Å, 8 Mg at 2.81–3.42 Å, 2 Mn at 2.91 Å
Mg ×1 at 0.5692 0.0000 0.4587; neighbours 2 Mn at 2.78 Å, 10 Mg at 2.97–3.50 Å
Mg ×1 at 0.5258 0.0000 0.1641; neighbours 10 Mg at 2.97–3.43 Å, 2 Mn at 3.02 Å
Mg ×1 at 0.8187 0.5000 0.2547; neighbours 1 B at 2.63 Å, 11 Mg at 2.94–3.50 Å, 1 Mn at 3.08 Å
Mn ×1 at 0.0170 0.5000 0.8122; neighbours 1 B at 2.06 Å, 12 Mg at 2.95–3.36 Å
Mn ×1 at 0.3945 0.5000 0.3441; neighbours 1 B at 2.09 Å, 10 Mg at 2.78–3.57 Å
B ×1 at 0.3096 0.5000 0.8581; neighbours 1 Mn at 2.06 Å, 5 Mg at 2.24–2.33 Å
B ×1 at 0.1156 0.5000 0.4222; neighbours 1 Mn at 2.09 Å, 7 Mg at 2.39–2.81 Å
Volume 155.1 Å³ per formula unit, formation energy 35 kcal/mol

### MgMn2B8O14
Space group Cm (No. 8), 50 atoms in the conventional cell
Cell: a = 10.014 Å, b = 10.088 Å, c = 4.983 Å, β = 101.67 °
Mg ×2 at 0.5067 0.5000 0.5017; neighbours 4 O at 2.08 Å
Mn ×2 at 0.6885 0.0000 0.3188; neighbours 5 O at 2.17–2.34 Å
Mn ×2 at 0.3191 0.0000 0.6768; neighbours 5 O at 2.17–2.37 Å
B ×4 at 0.3409 0.1169 0.1729; neighbours 3 O at 1.34–1.40 Å
B ×4 at 0.6673 0.1175 0.8264; neighbours 3 O at 1.34–1.40 Å
B ×4 at 0.5056 0.2623 0.0010; neighbours 4 O at 1.47–1.51 Å
B ×4 at 0.5024 0.7520 0.4998; neighbours 4 O at 1.47–1.50 Å
O ×2 at 0.7427 0.0000 0.8827; neighbours 2 B at 1.40 Å, 1 Mn at 2.34 Å
O ×2 at 0.2642 0.0000 0.1186; neighbours 2 B at 1.40 Å, 1 Mn at 2.37 Å
O ×4 at 0.5093 0.6687 0.2616; neighbours 2 B at 1.47 Å, 1 Mg at 2.08 Å
O ×4 at 0.4976 0.6686 0.7387; neighbours 2 B at 1.47 Å, 1 Mg at 2.08 Å
O ×4 at 0.3808 0.8421 0.4334; neighbours 2 B at 1.34–1.50 Å, 1 Mn at 2.17 Å
O ×4 at 0.6218 0.8453 0.5648; neighbours 2 B at 1.34–1.50 Å, 1 Mn at 2.17 Å
O ×4 at 0.3852 0.8305 0.9586; neighbours 2 B at 1.35–1.51 Å, 1 Mn at 2.23 Å
O ×4 at 0.6305 0.8243 0.0436; neighbours 2 B at 1.35–1.51 Å, 1 Mn at 2.24 Å
Volume 246.5 Å³ per formula unit, formation energy -1372 kcal/mol

### Mg3Mn5B4O16
Space group P1 (No. 1), 28 atoms in the conventional cell
Cell: a = 3.159 Å, b = 9.272 Å, c = 9.333 Å, α = 90.24 °, β = 94.13 °, γ = 90.22 °
Mg ×1 at 0.7443 0.1822 0.3958; neighbours 6 O at 1.99–2.27 Å
Mg ×1 at 0.2522 0.8172 0.6040; neighbours 6 O at 1.99–2.25 Å
Mg ×1 at 0.7450 0.3179 0.8965; neighbours 6 O at 2.00–2.27 Å
Mn ×1 at 0.2497 0.6840 0.1051; neighbours 6 O at 2.04–2.28 Å
Mn ×1 at 0.2399 0.0623 0.1182; neighbours 6 O at 1.88–2.34 Å
Mn ×1 at 0.7627 0.5607 0.3841; neighbours 6 O at 1.88–2.33 Å
Mn ×1 at 0.2442 0.4364 0.6187; neighbours 6 O at 1.89–2.30 Å
Mn ×1 at 0.7573 0.9406 0.8777; neighbours 6 O at 1.89–2.31 Å
B ×1 at 0.2729 0.3657 0.1641; neighbours 3 O at 1.34–1.40 Å
B ×1 at 0.7292 0.8693 0.3408; neighbours 3 O at 1.34–1.40 Å
B ×1 at 0.2703 0.1331 0.6617; neighbours 3 O at 1.34–1.40 Å
B ×1 at 0.7278 0.6323 0.8322; neighbours 3 O at 1.34–1.39 Å
O ×1 at 0.2206 0.8907 0.0090; neighbours 4 Mn at 1.88–2.21 Å
O ×1 at 0.2686 0.3662 0.0206; neighbours 1 B at 1.34 Å, 2 Mg at 2.00–2.02 Å
O ×1 at 0.2367 0.2368 0.2393; neighbours 1 B at 1.40 Å, 1 Mn at 1.97 Å, 2 Mg at 2.15–2.27 Å
O ×1 at 0.3077 0.4938 0.2431; neighbours 1 B at 1.40 Å, 3 Mn at 1.97–2.33 Å
O ×1 at 0.6942 0.9968 0.2619; neighbours 1 B at 1.40 Å, 2 Mn at 1.99–2.34 Å, 1 Mg at 2.12 Å
O ×1 at 0.7712 0.7387 0.2678; neighbours 1 B at 1.40 Å, 3 Mn at 1.98–2.28 Å
O ×1 at 0.7299 0.8699 0.4839; neighbours 1 B at 1.34 Å, 2 Mg at 1.99 Å
O ×1 at 0.7800 0.3864 0.4868; neighbours 3 Mn at 1.88–2.21 Å, 1 Mg at 2.07 Å
O ×1 at 0.2259 0.6119 0.5154; neighbours 3 Mn at 1.89–2.21 Å, 1 Mg at 2.07 Å
O ×1 at 0.2674 0.1357 0.5185; neighbours 1 B at 1.34 Å, 2 Mg at 1.99 Å
O ×1 at 0.2383 0.2612 0.7398; neighbours 1 B at 1.40 Å, 1 Mn at 1.98 Å, 2 Mg at 2.15–2.27 Å
O ×1 at 0.2999 0.0028 0.7364; neighbours 1 B at 1.40 Å, 2 Mn at 1.97–2.31 Å, 1 Mg at 2.11 Å
O ×1 at 0.7035 0.5011 0.7586; neighbours 1 B at 1.39 Å, 2 Mn at 1.97–2.30 Å, 1 Mg at 2.13 Å
O ×1 at 0.7605 0.7616 0.7584; neighbours 1 B at 1.39 Å, 1 Mn at 2.00 Å, 2 Mg at 2.14–2.25 Å
O ×1 at 0.7242 0.6314 0.9755; neighbours 1 B at 1.34 Å, 2 Mn at 2.04 Å
O ×1 at 0.7760 0.1133 0.9861; neighbours 3 Mn at 1.89–2.22 Å, 1 Mg at 2.08 Å
Volume 272.7 Å³ per formula unit, formation energy -1665 kcal/mol